# Polymorphs of TiMo2S4 (calculated, ±1.1 kcal/mol)

1) Cm, 112.2 Å³ per formula unit, energy above the lowest 1.4 kcal/mol
   Ti: 6 S at 2.37–2.58 Å, 2 Mo at 2.82 Å
   Mo: 6 S at 2.38–2.56 Å, 2 Ti at 2.82 Å
   Mo: 6 S at 2.39–2.47 Å
   S: 3 Mo at 2.38–2.43 Å, 1 Ti at 2.38 Å
   S: 2 Ti at 2.37 Å, 2 Mo at 2.39–2.42 Å
   S: 4 Mo at 2.45–2.54 Å, 1 Ti at 2.58 Å
   S: 3 Mo at 2.47–2.56 Å, 2 Ti at 2.54 Å
2) C2/m, 113.6 Å³ per formula unit, energy above the lowest 0.0 kcal/mol
   Ti: 6 S at 2.46 Å
   Mo: 6 S at 2.37–2.57 Å, 2 Mo at 2.82 Å
   S: 3 Mo at 2.37 Å, 1 Ti at 2.46 Å
   S: 2 Ti at 2.46 Å, 3 Mo at 2.55 Å